# Relaxed crystal structures (calculated, ±1.2 kcal/mol per atom)

Ni3AlO6
Space group P-3m1 (No. 164), 40 atoms in the conventional cell
Cell: a = 5.662 Å, c = 14.027 Å
Al ×2 at 0.0000 0.0000 0.6306
Al ×2 at 0.3333 0.6667 0.9481
Ni ×6 at 0.8304 0.1696 0.8340
Ni ×3 at 0.5000 0.5000 0.5000
Ni ×2 at 0.6667 0.3333 0.6722
Ni ×1 at 0.0000 0.0000 0.0000
O ×2 at 0.0000 0.0000 0.7534
O ×2 at 0.6667 0.3333 0.4389
O ×2 at 0.3333 0.6667 0.0733
O ×6 at 0.9553 0.4777 0.7583
O ×6 at 0.6517 0.8259 0.4121
O ×6 at 0.3205 0.1602 0.0927
Volume 97.4 Å³ per formula unit, formation energy -367 kcal/mol

---

HoRu4B4
Space group I4_1/acd (No. 142), 72 atoms in the conventional cell, origin choice 2
Cell: a = 7.409 Å, c = 14.980 Å
Ho ×8 at 0.0000 0.2500 0.1250
B ×32 at 0.8326 0.3903 0.9563
Ru ×32 at 0.8846 0.6008 0.0633
Volume 102.8 Å³ per formula unit, formation energy -97 kcal/mol

---

Mg14CoCu
Space group P-6m2 (No. 187), 16 atoms in the conventional cell
Cell: a = 6.191 Å, c = 9.825 Å
Mg ×3 at 0.6666 0.8333 0.0000
Mg ×3 at 0.6660 0.8330 0.5000
Mg ×6 at 0.8259 0.1741 0.2530
Mg ×2 at 0.3333 0.6667 0.2492
Co ×1 at 0.6667 0.3333 0.5000
Cu ×1 at 0.6667 0.3333 0.0000
Volume 326.1 Å³ per formula unit, formation energy 28 kcal/mol

---

Li2NiTi3O8
Space group R32 (No. 155), 42 atoms in the conventional cell
Cell: a = 5.894 Å, c = 14.421 Å
Li ×6 at 0.3333 0.6667 0.7896
Ti ×9 at 0.0000 0.5329 0.0000
Ni ×3 at 0.3333 0.6667 0.1667
O ×6 at 0.3333 0.6667 0.9287
O ×18 at 0.1765 0.3594 0.0743
Volume 144.6 Å³ per formula unit, formation energy -909 kcal/mol

---

Co3OF5
Space group P-1 (No. 2), 18 atoms in the conventional cell
Cell: a = 3.076 Å, b = 4.666 Å, c = 13.991 Å, α = 91.18 °, β = 90.68 °, γ = 90.74 °
Co ×1 at 0.0000 0.0000 0.0000
Co ×2 at 0.0099 0.0107 0.6708
Co ×2 at 0.4825 0.4708 0.8240
Co ×1 at 0.5000 0.5000 0.5000
O ×2 at 0.9877 0.6920 0.2299
F ×2 at 0.5102 0.8011 0.7337
F ×2 at 0.4966 0.7958 0.0640
F ×2 at 0.4921 0.8060 0.4011
F ×2 at 0.9771 0.6941 0.8967
F ×2 at 0.0054 0.6980 0.5686
Volume 100.3 Å³ per formula unit, formation energy -425 kcal/mol

---

V6O7F5
Space group Cm (No. 8), 36 atoms in the conventional cell
Cell: a = 9.027 Å, b = 6.306 Å, c = 7.414 Å, β = 114.78 °
V ×2 at 0.8341 0.5000 0.8306
V ×2 at 0.1660 0.5000 0.6614
V ×2 at 0.8396 0.5000 0.3285
V ×2 at 0.1543 0.5000 0.1922
V ×2 at 0.5013 0.5000 0.4997
V ×2 at 0.4996 0.5000 0.0018
O ×4 at 0.1674 0.7994 0.6661
O ×4 at 0.8300 0.8022 0.3302
O ×2 at 0.0661 0.5000 0.3653
O ×4 at 0.0029 0.6988 0.0009
F ×2 at 0.2683 0.5000 0.9647
F ×2 at 0.9334 0.5000 0.6284
F ×2 at 0.6035 0.5000 0.2983
F ×2 at 0.4015 0.5000 0.7033
F ×2 at 0.7318 0.5000 0.0315
Volume 191.6 Å³ per formula unit, formation energy -1136 kcal/mol